# Relaxed crystal structure (computed, ±0.03 eV/atom)

CsVSO6
Space group Pbca (No. 61), 72 atoms in the conventional cell
Cell: a = 6.600 Å, b = 9.832 Å, c = 17.386 Å
Cs ×8 at 0.2514 0.4814 0.9139; neighbours 14 O at 3.01–3.86 Å
V ×8 at 0.5024 0.7242 0.7462; neighbours 5 O at 1.59–1.97 Å
S ×8 at 0.7656 0.2139 0.9034; neighbours 4 O at 1.44–1.52 Å
O ×8 at 0.9174 0.7356 0.3587; neighbours 1 S at 1.52 Å, 1 V at 1.95 Å, 2 Cs at 3.20–3.68 Å
O ×8 at 0.2590 0.2856 0.7734; neighbours 2 V at 1.72–1.89 Å, 2 Cs at 3.11–3.86 Å
O ×8 at 0.7272 0.7166 0.4760; neighbours 1 S at 1.44 Å, 3 Cs at 3.01–3.86 Å
O ×8 at 0.4503 0.2449 0.1431; neighbours 1 S at 1.52 Å, 1 V at 1.97 Å, 2 Cs at 3.14–3.48 Å
O ×8 at 0.7571 0.0676 0.9090; neighbours 1 S at 1.44 Å, 3 Cs at 3.12–3.46 Å
O ×8 at 0.9904 0.4373 0.2453; neighbours 1 V at 1.59 Å, 2 Cs at 3.29–3.48 Å
Volume 141.0 Å³ per formula unit, formation energy -2.104 eV/atom

* * *

# Relaxed crystal structure (±3 kJ/mol per atom)

NaLaSe2
Space group R-3m (No. 166), 12 atoms in the conventional cell
Cell: a = 4.332 Å, c = 20.573 Å
Na ×3 at 0.6667 0.3333 0.3333; neighbours 6 Se at 3.07 Å
La ×3 at 0.3333 0.6667 0.1667; neighbours 6 Se at 3.00 Å
Se ×6 at 0.6667 0.3333 0.0861; neighbours 3 La at 3.00 Å, 3 Na at 3.07 Å
Volume 111.4 Å³ per formula unit, formation energy −767 kJ/mol
Same arrangement of atoms: SrEuS2, AgSbTe2, YbErSe2, AlTiN2